## Average voltages against Na, lowest structures at 0 K (calculated, ±0.14 V)

- Rb2SbBr6: step Rb2SbBr6 to Rb2NaSbBr6, Na per unit of it 0 to 1, voltage against Na metal 3.01 V
- Cs2MoCl6: step Cs2MoCl6 to Cs2NaMoCl6, Na per unit of it 0 to 1, voltage against Na metal 3.31 V
- Cs2SbCl6: step Cs2SbCl6 to Cs2NaSbCl6, Na per unit of it 0 to 1, voltage against Na metal 3.43 V
- FeCl4: step NaFeCl4 to Na2FeCl4, Na per unit of it 1 to 2, voltage against Na metal 3.59 V

---

- K2MoCl6: step K2MoCl6 to K2NaMoCl6, Na per unit of it 0 to 1, voltage against Na metal 3.12 V
- MoCl6: step MoCl6 to Na3MoCl6, Na per unit of it 0 to 3, voltage against Na metal 3.88 V
- Rb2SbCl6: step Rb2SbCl6 to Rb2NaSbCl6, Na per unit of it 0 to 1, voltage against Na metal 3.48 V
- Rb2VCl6: step Rb2VCl6 to Rb2NaVCl6, Na per unit of it 0 to 1, voltage against Na metal 3.82 V

---

## Average voltages against Na, lowest structures at 0 K (±0.13 V)

| composition without Na | step | Na per unit of it | voltage against Na metal (V) |
| --- | --- | --- | --- |
| BiF6 | NaBiF6 to Na3BiF6 | 1 to 3 | 4.73 |
| CoF3 | CoF3 to NaCoF3 | 0 to 1 | 4.93 |
| CrF4 | CrF4 to NaCrF4 | 0 to 1 | 5.89 |
| CrF4 | NaCrF4 to Na2CrF4 | 1 to 2 | 1.95 |
| CrF6 | CrF6 to NaCrF6 | 0 to 1 | 6.78 |
| CrF6 | NaCrF6 to Na3CrF6 | 1 to 3 | 5.83 |

---

## Average voltages against Na, lowest structures at 0 K (±0.14 V)

- K2NiF6: step K2NiF6 to K2NaNiF6, Na per unit of it 0 to 1, voltage against Na metal 5.38 V
- K2TiF6: step K2TiF6 to K2NaTiF6, Na per unit of it 0 to 1, voltage against Na metal 2.41 V
- LiRuF6: step LiRuF6 to Na2LiRuF6, Na per unit of it 0 to 2, voltage against Na metal 4.39 V